## Relaxed crystal structure (calculated, from a machine-learned potential, ±3 kJ/mol per atom)

Ag5BiO4
Space group P2_1/c (No. 14), 40 atoms in the conventional cell
Cell: a = 5.826 Å, b = 8.867 Å, c = 13.648 Å, β = 113.73 °
Ag ×4 at 0.6244 0.2286 0.8771; neighbours 2 O at 2.08 Å
Ag ×2 at 0.5000 0.0000 0.0000; neighbours 2 O at 2.09 Å
Ag ×4 at 0.8853 0.6404 0.3555; neighbours 3 O at 2.17–2.55 Å
Ag ×4 at 0.7919 0.4927 0.7558; neighbours 2 O at 2.11–2.17 Å
Ag ×2 at 0.0000 0.5000 0.0000; neighbours 2 O at 2.15 Å
Ag ×4 at 0.8840 0.7701 0.1239; neighbours 2 O at 2.06 Å
Bi ×4 at 0.4170 0.8785 0.3770; neighbours 5 O at 2.13–2.45 Å
O ×4 at 0.4631 0.8620 0.8699; neighbours 3 Ag at 2.09–2.55 Å, 1 Bi at 2.16 Å
O ×4 at 0.8051 0.4066 0.3055; neighbours 3 Ag at 2.07–2.17 Å, 1 Bi at 2.31 Å
O ×4 at 0.5696 0.6370 0.0575; neighbours 2 Ag at 2.06–2.08 Å, 2 Bi at 2.26–2.45 Å
O ×4 at 0.0546 0.6351 0.8802; neighbours 1 Bi at 2.13 Å, 3 Ag at 2.15–2.19 Å
Volume 161.4 Å³ per formula unit, formation energy -389 kJ/mol